## Relaxed crystal structures (calculated, from a machine-learned potential, ±0.05 eV/atom)

AlBN2
Space group P-4m2 (No. 115), 4 atoms in the conventional cell
Cell: a = 2.794 Å, c = 4.105 Å
Al ×1 at 0.5000 0.5000 0.5000; neighbours 4 N at 1.83 Å
B ×1 at 0.0000 0.0000 0.0000; neighbours 4 N at 1.64 Å
N ×2 at 0.5000 0.0000 0.7886; neighbours 2 B at 1.64 Å, 2 Al at 1.83 Å
Volume 32.0 Å³ per formula unit, formation energy −1.114 eV/atom

Al3BN4
Space group P-43m (No. 215), 8 atoms in the conventional cell
Cell: a = 4.185 Å
Al ×3 at 0.5000 0.5000 0.0000; neighbours 4 N at 1.87 Å
B ×1 at 0.0000 0.0000 0.0000; neighbours 4 N at 1.66 Å
N ×4 at 0.7715 0.7715 0.2285; neighbours 1 B at 1.66 Å, 3 Al at 1.87 Å
Volume 73.3 Å³ per formula unit, formation energy −1.303 eV/atom

Na2Al2B2O7
Space group P2_1/m (No. 11), 26 atoms in the conventional cell
Cell: a = 4.794 Å, b = 15.227 Å, c = 4.800 Å, β = 119.81 °
Na ×2 at 0.5000 0.5000 0.5000; neighbours 6 O at 2.35–2.42 Å
Na ×2 at 0.5177 0.7500 0.5288; neighbours 8 O at 2.57–2.99 Å
Al ×4 at 0.8389 0.1378 0.1769; neighbours 4 O at 1.71–1.75 Å
B ×4 at 0.8253 0.6027 0.1628; neighbours 3 O at 1.37 Å
O ×2 at 0.1652 0.7500 0.7946; neighbours 2 Al at 1.71 Å, 2 Na at 2.57–2.71 Å
O ×4 at 0.9018 0.4033 0.5443; neighbours 1 B at 1.37 Å, 1 Al at 1.75 Å, 2 Na at 2.35–2.99 Å
O ×4 at 0.4703 0.3967 0.8567; neighbours 1 B at 1.37 Å, 1 Al at 1.75 Å, 2 Na at 2.38–2.92 Å
O ×4 at 0.1565 0.3914 0.1129; neighbours 1 B at 1.37 Å, 1 Al at 1.75 Å, 2 Na at 2.42–2.71 Å
Volume 152.0 Å³ per formula unit, formation energy −2.909 eV/atom

Na2Al2B2O7
Space group Cc (No. 9), 52 atoms in the conventional cell
Cell: a = 4.781 Å, b = 8.263 Å, c = 15.036 Å, β = 90.73 °
Na ×4 at 0.0017 0.9924 0.4990; neighbours 7 O at 2.34–3.01 Å
Na ×4 at 0.4769 0.5079 0.7498; neighbours 6 O at 2.47–2.72 Å
Al ×4 at 0.9995 0.6840 0.1394; neighbours 4 O at 1.72–1.76 Å
Al ×4 at 0.0303 0.3446 0.8603; neighbours 4 O at 1.72–1.76 Å
B ×4 at 0.9734 0.6500 0.6051; neighbours 3 O at 1.37 Å
B ×4 at 0.0176 0.3089 0.3954; neighbours 3 O at 1.37 Å
O ×4 at 0.0959 0.3065 0.7500; neighbours 2 Al at 1.72 Å, 2 Na at 2.47–2.53 Å
O ×4 at 0.1403 0.4574 0.3850; neighbours 1 B at 1.37 Å, 1 Al at 1.76 Å, 2 Na at 2.44–2.62 Å
O ×4 at 0.6725 0.6709 0.3816; neighbours 1 B at 1.38 Å, 1 Al at 1.75 Å, 2 Na at 2.45–2.63 Å
O ×4 at 0.7432 0.2927 0.4192; neighbours 1 B at 1.37 Å, 1 Al at 1.76 Å, 2 Na at 2.35–3.01 Å
O ×4 at 0.8448 0.5018 0.6133; neighbours 1 B at 1.38 Å, 1 Al at 1.75 Å, 2 Na at 2.36–2.72 Å
O ×4 at 0.8103 0.7803 0.5816; neighbours 1 B at 1.37 Å, 1 Al at 1.76 Å, 1 Na at 2.34 Å
O ×4 at 0.2555 0.6608 0.6202; neighbours 1 B at 1.37 Å, 1 Al at 1.76 Å, 2 Na at 2.54–2.59 Å
Volume 148.5 Å³ per formula unit, formation energy −2.914 eV/atom

Na2Al2B2O7
Space group P-31c (No. 163), 26 atoms in the conventional cell
Cell: a = 4.804 Å, c = 15.229 Å
Na ×2 at 0.0000 0.0000 0.2500; neighbours 9 O at 2.77–2.87 Å
Na ×2 at 0.0000 0.0000 0.5000; neighbours 6 O at 2.38 Å
Al ×4 at 0.3333 0.6667 0.6375; neighbours 4 O at 1.71–1.75 Å
B ×4 at 0.6667 0.3333 0.8976; neighbours 3 O at 1.37 Å
O ×12 at 0.9607 0.6088 0.8975; neighbours 1 B at 1.37 Å, 1 Al at 1.75 Å, 2 Na at 2.38–2.87 Å
O ×2 at 0.6667 0.3333 0.2500; neighbours 2 Al at 1.71 Å, 3 Na at 2.77 Å
Volume 152.2 Å³ per formula unit, formation energy −2.909 eV/atom

Nb2AlB6
Space group P6/mmm (No. 191), 9 atoms in the conventional cell
Cell: a = 3.025 Å, c = 10.195 Å
Nb ×2 at 0.0000 0.0000 0.6653; neighbours 12 B at 2.43–2.50 Å, 7 Nb at 3.03–3.37 Å, 1 Al at 3.41 Å
Al ×1 at 0.0000 0.0000 0.0000; neighbours 12 B at 2.38 Å, 2 Nb at 3.41 Å
B ×4 at 0.3333 0.6667 0.8410; neighbours 3 B at 1.75 Å, 3 Al at 2.38 Å, 3 Nb at 2.50 Å
B ×2 at 0.3333 0.6667 0.5000; neighbours 3 B at 1.75 Å, 6 Nb at 2.43 Å
Volume 80.8 Å³ per formula unit, formation energy −0.509 eV/atom